Relaxed crystal structures (computed, ±0.7 kcal/mol per atom)

### Li4Cu3Mn3Sb2O16
Space group P1 (No. 1), 28 atoms in the conventional cell
Cell: a = 5.713 Å, b = 5.861 Å, c = 9.524 Å, α = 92.90 °, β = 90.53 °, γ = 118.25 °
Li ×1 at 0.3232 0.6589 0.9123; neighbours 4 O at 1.91–2.17 Å
Li ×1 at 0.0101 0.0178 0.9927; neighbours 4 O at 1.81–1.92 Å
Li ×1 at 0.0007 0.9966 0.4814; neighbours 4 O at 1.78–2.02 Å
Li ×1 at 0.6554 0.3012 0.4015; neighbours 4 O at 1.87–2.02 Å
Mn ×1 at 0.1726 0.3434 0.2182; neighbours 6 O at 1.85–1.98 Å
Mn ×1 at 0.8334 0.1737 0.7142; neighbours 6 O at 1.88–1.98 Å
Mn ×1 at 0.3381 0.1710 0.7144; neighbours 6 O at 1.86–1.95 Å
Cu ×1 at 0.6636 0.8350 0.2092; neighbours 6 O at 1.91–2.42 Å
Cu ×1 at 0.1719 0.8341 0.2096; neighbours 6 O at 1.90–2.36 Å
Cu ×1 at 0.8288 0.6628 0.7109; neighbours 6 O at 1.96–2.24 Å
Sb ×1 at 0.3392 0.6722 0.4831; neighbours 6 O at 1.95–2.21 Å
Sb ×1 at 0.6731 0.3558 0.9911; neighbours 6 O at 1.91–2.14 Å
O ×1 at 0.6779 0.8441 0.5958; neighbours 1 Sb at 1.98 Å, 1 Mn at 1.98 Å, 1 Li at 1.99 Å, 1 Cu at 2.01 Å
O ×1 at 0.4783 0.9462 0.3503; neighbours 1 Li at 1.87 Å, 1 Sb at 1.96 Å, 2 Cu at 1.99–2.02 Å
O ×1 at 0.3215 0.6411 0.1166; neighbours 1 Mn at 1.87 Å, 2 Cu at 1.90 Å, 1 Li at 1.95 Å
O ×1 at 0.0115 0.0228 0.2955; neighbours 1 Li at 1.78 Å, 1 Mn at 1.85 Å, 2 Cu at 1.90 Å
O ×1 at 0.0086 0.0128 0.8023; neighbours 1 Li at 1.81 Å, 2 Mn at 1.88 Å, 1 Cu at 1.96 Å
O ×1 at 0.1849 0.8540 0.5928; neighbours 1 Mn at 1.95 Å, 1 Sb at 1.95 Å, 1 Li at 1.96 Å, 1 Cu at 2.16 Å
O ×1 at 0.4573 0.4727 0.3568; neighbours 1 Li at 1.89 Å, 1 Mn at 1.91 Å, 1 Sb at 1.97 Å, 1 Cu at 2.42 Å
O ×1 at 0.0219 0.4810 0.3553; neighbours 1 Li at 1.91 Å, 1 Mn at 1.92 Å, 1 Sb at 1.98 Å, 1 Cu at 2.36 Å
O ×1 at 0.8466 0.6985 0.0790; neighbours 1 Li at 1.89 Å, 1 Sb at 1.91 Å, 2 Cu at 2.00–2.02 Å
O ×1 at 0.1603 0.3256 0.6086; neighbours 2 Mn at 1.95 Å, 1 Li at 2.02 Å, 1 Sb at 2.21 Å
O ×1 at 0.9572 0.4682 0.8396; neighbours 1 Mn at 1.88 Å, 1 Li at 1.94 Å, 1 Cu at 2.06 Å, 1 Sb at 2.07 Å
O ×1 at 0.4806 0.4522 0.8459; neighbours 1 Mn at 1.86 Å, 1 Li at 1.91 Å, 1 Sb at 2.02 Å, 1 Cu at 2.24 Å
O ×1 at 0.6541 0.3161 0.6142; neighbours 2 Mn at 1.88 Å, 1 Cu at 1.96 Å, 1 Li at 2.02 Å
O ×1 at 0.8555 0.2023 0.0897; neighbours 1 Li at 1.90 Å, 1 Sb at 1.93 Å, 1 Mn at 1.98 Å, 1 Cu at 2.27 Å
O ×1 at 0.5258 0.0432 0.8330; neighbours 2 Mn at 1.95 Å, 1 Sb at 2.14 Å, 1 Li at 2.17 Å
O ×1 at 0.3481 0.1967 0.0937; neighbours 1 Li at 1.92 Å, 1 Sb at 1.94 Å, 1 Mn at 1.97 Å, 1 Cu at 2.23 Å
Volume 280.4 Å³ per formula unit, formation energy -1105 kcal/mol

---

### Li4Cu3Mn3Sn2O16
Space group Cm (No. 8), 56 atoms in the conventional cell
Cell: a = 10.052 Å, b = 5.791 Å, c = 9.516 Å, β = 90.95 °
Li ×2 at 0.8269 0.5000 0.8978; neighbours 4 O at 1.89–2.00 Å
Li ×2 at 0.5010 0.5000 0.9938; neighbours 4 O at 1.79–1.90 Å
Li ×2 at 0.5020 0.5000 0.4940; neighbours 4 O at 1.76–1.94 Å
Li ×2 at 0.6640 0.0000 0.3946; neighbours 4 O at 1.89–2.07 Å
Mn ×2 at 0.6690 0.5000 0.2153; neighbours 6 O at 1.87–1.94 Å
Mn ×4 at 0.5854 0.7543 0.7155; neighbours 6 O at 1.86–1.97 Å
Cu ×4 at 0.9152 0.2542 0.2140; neighbours 6 O at 1.95–2.03 Å
Cu ×2 at 0.8317 0.0000 0.7128; neighbours 6 O at 1.93–2.12 Å
Sn ×2 at 0.8390 0.5000 0.4896; neighbours 6 O at 2.00–2.11 Å
Sn ×2 at 0.6690 0.0000 0.9941; neighbours 6 O at 1.99–2.19 Å
O ×4 at 0.9308 0.2460 0.5957; neighbours 1 Li at 1.87 Å, 1 Mn at 1.91 Å, 1 Sn at 2.00 Å, 1 Cu at 2.07 Å
O ×2 at 0.9837 0.5000 0.3359; neighbours 1 Li at 1.89 Å, 2 Cu at 1.95 Å, 1 Sn at 2.08 Å
O ×2 at 0.8242 0.5000 0.1082; neighbours 1 Mn at 1.88 Å, 2 Cu at 1.96 Å, 1 Li at 2.00 Å
O ×2 at 0.5072 0.5000 0.3087; neighbours 1 Li at 1.76 Å, 1 Mn at 1.87 Å, 2 Cu at 1.95 Å
O ×2 at 0.5037 0.5000 0.8061; neighbours 1 Li at 1.79 Å, 2 Mn at 1.90 Å, 1 Cu at 1.93 Å
O ×4 at 0.7528 0.2789 0.3369; neighbours 1 Mn at 1.91 Å, 1 Li at 1.93 Å, 1 Cu at 2.03 Å, 1 Sn at 2.11 Å
O ×2 at 0.8432 0.0000 0.0965; neighbours 1 Li at 1.88 Å, 2 Cu at 1.98 Å, 1 Sn at 1.99 Å
O ×2 at 0.6639 0.5000 0.6071; neighbours 1 Li at 1.94 Å, 2 Mn at 1.97 Å, 1 Sn at 2.10 Å
O ×4 at 0.7286 0.7647 0.8420; neighbours 1 Mn at 1.86 Å, 1 Li at 1.89 Å, 1 Sn at 2.08 Å, 1 Cu at 2.12 Å
O ×2 at 0.6621 0.0000 0.6120; neighbours 2 Mn at 1.90 Å, 1 Cu at 1.94 Å, 1 Li at 2.07 Å
O ×4 at 0.5828 0.7377 0.1018; neighbours 1 Li at 1.90 Å, 1 Mn at 1.94 Å, 1 Cu at 2.01 Å, 1 Sn at 2.03 Å
O ×2 at 0.5137 0.0000 0.8294; neighbours 2 Mn at 1.93 Å, 1 Li at 2.00 Å, 1 Sn at 2.19 Å
Volume 276.9 Å³ per formula unit, formation energy -1089 kcal/mol


Relaxed crystal structures (±1.2 kcal/mol per atom)

### Li4Cu2Mn3Ti3O16
Space group P1 (No. 1), 28 atoms in the conventional cell
Cell: a = 5.727 Å, b = 5.785 Å, c = 9.577 Å, α = 89.74 °, β = 89.69 °, γ = 60.36 °
Li ×1 at 0.6829 0.6329 0.1081
Li ×1 at 0.9707 0.0600 0.0069
Li ×1 at 0.0064 0.9747 0.5027
Li ×1 at 0.3235 0.3582 0.6050
Ti ×1 at 0.8369 0.8526 0.7925
Ti ×1 at 0.3221 0.8928 0.7815
Ti ×1 at 0.1882 0.6223 0.2840
Mn ×1 at 0.8031 0.3771 0.7820
Mn ×1 at 0.6815 0.1262 0.2849
Mn ×1 at 0.1885 0.1267 0.2852
Cu ×1 at 0.6693 0.6590 0.5085
Cu ×1 at 0.3307 0.3401 0.0107
O ×1 at 0.8558 0.8053 0.3944
O ×1 at 0.4964 0.0145 0.6767
O ×1 at 0.6517 0.6912 0.8939
O ×1 at 0.9774 0.0466 0.6836
O ×1 at 0.0171 0.9644 0.1854
O ×1 at 0.3325 0.8062 0.3952
O ×1 at 0.9471 0.5487 0.6659
O ×1 at 0.5031 0.5499 0.6650
O ×1 at 0.1362 0.7290 0.8970
O ×1 at 0.8612 0.2721 0.3864
O ×1 at 0.5074 0.4365 0.1673
O ×1 at 0.0553 0.4370 0.1671
O ×1 at 0.3524 0.2905 0.3923
O ×1 at 0.6616 0.1992 0.8933
O ×1 at 0.5058 0.9864 0.1797
O ×1 at 0.1322 0.2066 0.8941
Volume 275.7 Å³ per formula unit, formation energy -1460 kcal/mol

### Li4Cu3Mn3W2O16
Space group Cm (No. 8), 56 atoms in the conventional cell
Cell: a = 10.141 Å, b = 5.831 Å, c = 9.669 Å, β = 94.04 °
Li ×2 at 0.1765 0.5000 0.0851
Li ×2 at 0.4980 0.5000 0.0140
Li ×2 at 0.4941 0.5000 0.5204
Li ×2 at 0.3454 0.0000 0.5919
Mn ×2 at 0.3272 0.5000 0.7786
Mn ×4 at 0.4127 0.2463 0.2846
Cu ×4 at 0.0852 0.7471 0.7903
Cu ×2 at 0.1692 0.0000 0.2843
W ×2 at 0.1635 0.5000 0.5113
W ×2 at 0.3379 0.0000 0.0074
O ×4 at 0.0772 0.7432 0.4181
O ×2 at 0.0303 0.5000 0.6465
O ×2 at 0.1771 0.5000 0.8799
O ×2 at 0.4937 0.5000 0.7068
O ×2 at 0.4934 0.5000 0.2018
O ×4 at 0.2594 0.7126 0.6500
O ×2 at 0.1643 0.0000 0.9266
O ×2 at 0.3169 0.5000 0.4146
O ×4 at 0.2694 0.2262 0.1498
O ×2 at 0.3394 0.0000 0.3821
O ×4 at 0.3958 0.2498 0.9086
O ×2 at 0.4879 0.0000 0.1370
Volume 285.2 Å³ per formula unit, formation energy -1218 kcal/mol

### Li7Cu2N3
Space group R-3m (No. 166), 36 atoms in the conventional cell
Cell: a = 6.321 Å, c = 11.168 Å
Li ×18 at 0.6660 0.6660 0.5000
Li ×3 at 0.6667 0.3333 0.3333
Cu ×6 at 0.0000 0.0000 0.3332
N ×6 at 0.0000 0.0000 0.8333
N ×3 at 0.0000 0.0000 0.5000
Volume 128.8 Å³ per formula unit, formation energy -104 kcal/mol

### Li47Cu7N18
Space group P6/mmm (No. 191), 72 atoms in the conventional cell
Cell: a = 3.638 Å, c = 68.087 Å
Li ×2 at 0.0000 0.0000 0.8868
Li ×2 at 0.0000 0.0000 0.9434
Li ×2 at 0.0000 0.0000 0.2265
Li ×2 at 0.0000 0.0000 0.3365
Li ×4 at 0.3333 0.6667 0.6342
Li ×4 at 0.3333 0.6667 0.6927
Li ×4 at 0.3333 0.6667 0.7444
Li ×4 at 0.3333 0.6667 0.8019
Li ×4 at 0.3333 0.6667 0.8584
Li ×4 at 0.3333 0.6667 0.9151
Li ×4 at 0.3333 0.6667 0.9717
Li ×4 at 0.3333 0.6667 0.4187
Li ×4 at 0.3333 0.6667 0.4729
Li ×2 at 0.0000 0.0000 0.8302
Li ×1 at 0.0000 0.0000 0.0000
Cu ×2 at 0.0000 0.0000 0.4458
Cu ×1 at 0.0000 0.0000 0.5000
Cu ×2 at 0.0000 0.0000 0.6086
Cu ×2 at 0.0000 0.0000 0.7185
N ×2 at 0.0000 0.0000 0.6910
N ×2 at 0.0000 0.0000 0.7460
N ×2 at 0.0000 0.0000 0.8585
N ×2 at 0.0000 0.0000 0.0849
N ×2 at 0.0000 0.0000 0.5271
N ×2 at 0.0000 0.0000 0.5814
N ×2 at 0.0000 0.0000 0.6360
N ×2 at 0.0000 0.0000 0.8019
N ×2 at 0.0000 0.0000 0.9717
Volume 780.2 Å³ per formula unit, formation energy -655 kcal/mol

### LiCuN
Space group P4/mmm (No. 123), 3 atoms in the conventional cell
Cell: a = 2.862 Å, c = 3.880 Å
Li ×1 at 0.5000 0.5000 0.5000
Cu ×1 at 0.0000 0.0000 0.0000
N ×1 at 0.5000 0.5000 0.0000
Volume 31.8 Å³ per formula unit, formation energy 13 kcal/mol

### Li49Cu8N19
Space group P6/mmm (No. 191), 76 atoms in the conventional cell
Cell: a = 3.639 Å, c = 71.772 Å
Li ×2 at 0.0000 0.0000 0.6807
Li ×2 at 0.0000 0.0000 0.7852
Li ×4 at 0.3333 0.6667 0.6530
Li ×2 at 0.0000 0.0000 0.8389
Li ×4 at 0.3333 0.6667 0.7084
Li ×2 at 0.0000 0.0000 0.8926
Li ×4 at 0.3333 0.6667 0.7575
Li ×2 at 0.0000 0.0000 0.9463
Li ×4 at 0.3333 0.6667 0.8121
Li ×1 at 0.0000 0.0000 0.0000
Li ×4 at 0.3333 0.6667 0.8657
Li ×4 at 0.3333 0.6667 0.9195
Li ×4 at 0.3333 0.6667 0.9732
Li ×4 at 0.3333 0.6667 0.3972
Li ×4 at 0.3333 0.6667 0.4486
Li ×2 at 0.3333 0.6667 0.5000
Cu ×2 at 0.0000 0.0000 0.7330
Cu ×2 at 0.0000 0.0000 0.4229
Cu ×2 at 0.0000 0.0000 0.4743
Cu ×2 at 0.0000 0.0000 0.6287
N ×2 at 0.0000 0.0000 0.6547
N ×2 at 0.0000 0.0000 0.7069
N ×2 at 0.0000 0.0000 0.7591
N ×2 at 0.0000 0.0000 0.8658
N ×2 at 0.0000 0.0000 0.0268
N ×2 at 0.0000 0.0000 0.0805
N ×2 at 0.0000 0.0000 0.3971
N ×2 at 0.0000 0.0000 0.4486
N ×1 at 0.0000 0.0000 0.5000
N ×2 at 0.0000 0.0000 0.8121
Volume 823.2 Å³ per formula unit, formation energy -684 kcal/mol

### LiCu3N3
Space group Pm-3m (No. 221), 7 atoms in the conventional cell
Cell: a = 4.008 Å
Li ×1 at 0.0000 0.0000 0.0000
Cu ×3 at 0.5000 0.0000 0.5000
N ×3 at 0.0000 0.5000 0.0000
Volume 64.4 Å³ per formula unit, formation energy 119 kcal/mol
Same arrangement of atoms: Cu3AlN3, Cu3GaN3, Cu3InN3, Ca3AsCl3

### Na2LiCuP4O12
Space group Cc (No. 9), 80 atoms in the conventional cell
Cell: a = 9.189 Å, b = 14.182 Å, c = 7.935 Å, β = 95.26 °
Na ×4 at 0.3224 0.8617 0.2876
Na ×4 at 0.6827 0.8570 0.1860
Li ×4 at 0.5242 0.6439 0.5589
Cu ×4 at 0.4892 0.6605 0.9010
P ×4 at 0.1494 0.9400 0.6741
P ×4 at 0.4049 0.8516 0.8637
P ×4 at 0.6161 0.8396 0.6081
P ×4 at 0.8572 0.9338 0.8062
O ×4 at 0.5184 0.6023 0.2697
O ×4 at 0.3516 0.7558 0.8057
O ×4 at 0.1707 0.8768 0.5275
O ×4 at 0.2800 0.9277 0.8171
O ×4 at 0.1318 0.9578 0.1453
O ×4 at 0.6446 0.7394 0.6570
O ×4 at 0.4569 0.8658 0.0433
O ×4 at 0.5238 0.8888 0.7455
O ×4 at 0.5497 0.8591 0.4350
O ×4 at 0.8268 0.8758 0.9548
O ×4 at 0.7632 0.8992 0.6388
O ×4 at 0.8528 0.9622 0.3106
Volume 257.4 Å³ per formula unit, formation energy -1085 kcal/mol